Relaxed crystal structures (computed, ±5 kJ/mol per atom)

Li2MnCAsO7
Space group P-1 (No. 2), 24 atoms in the conventional cell
Cell: a = 5.139 Å, b = 6.294 Å, c = 8.476 Å, α = 95.91 °, β = 93.43 °, γ = 93.17 °
Li ×2 at 0.2384 0.4707 0.7760; neighbours 4 O at 1.91–2.27 Å
Li ×2 at 0.3419 0.9735 0.7898; neighbours 4 O at 1.92–2.05 Å
Mn ×2 at 0.7954 0.7469 0.6585; neighbours 6 O at 1.92–2.26 Å
As ×2 at 0.6992 0.2400 0.5740; neighbours 4 O at 1.67–1.70 Å
C ×2 at 0.7194 0.7476 0.9456; neighbours 3 O at 1.25–1.31 Å
O ×2 at 0.2833 0.2431 0.9062; neighbours 1 C at 1.25 Å, 2 Li at 1.91 Å
O ×2 at 0.9353 0.7825 0.8760; neighbours 1 C at 1.31 Å, 1 Mn at 1.92 Å
O ×2 at 0.5127 0.7090 0.8495; neighbours 1 C at 1.30 Å, 2 Li at 2.02 Å, 1 Mn at 2.26 Å
O ×2 at 0.1712 0.8291 0.5981; neighbours 1 As at 1.67 Å, 1 Li at 1.92 Å, 1 Mn at 2.08 Å
O ×2 at 0.3856 0.3109 0.5486; neighbours 1 As at 1.70 Å, 1 Mn at 1.93 Å, 1 Li at 2.27 Å
O ×2 at 0.6859 0.0380 0.6882; neighbours 1 As at 1.68 Å, 1 Mn at 1.94 Å, 1 Li at 2.05 Å
O ×2 at 0.8770 0.4504 0.6707; neighbours 1 As at 1.68 Å, 1 Mn at 1.95 Å, 1 Li at 2.00 Å
Volume 135.8 Å³ per formula unit, formation energy -2204 kJ/mol

LiH4NSO4
Space group P2_1/c (No. 14), 88 atoms in the conventional cell
Cell: a = 9.021 Å, b = 5.301 Å, c = 17.209 Å, β = 90.07 °
Li ×4 at 0.0915 0.2239 0.6613; neighbours 4 O at 1.89–1.93 Å
Li ×4 at 0.4066 0.2756 0.9150; neighbours 4 O at 1.90–1.94 Å
H ×4 at 0.1678 0.6983 0.7495; neighbours 1 N at 1.03 Å
H ×4 at 0.2952 0.9155 0.7284; neighbours 1 N at 1.03 Å
H ×4 at 0.3241 0.6193 0.7025; neighbours 1 N at 1.03 Å
H ×4 at 0.3326 0.6970 0.7972; neighbours 1 N at 1.03 Å
H ×4 at 0.2822 0.6477 0.0103; neighbours 1 N at 1.02 Å
H ×4 at 0.2349 0.9014 0.9565; neighbours 1 N at 1.02 Å
H ×4 at 0.1295 0.6461 0.9569; neighbours 1 N at 1.03 Å
H ×4 at 0.1382 0.8321 0.0366; neighbours 1 N at 1.03 Å
S ×4 at 0.4161 0.2599 0.6032; neighbours 4 O at 1.47 Å
S ×4 at 0.0715 0.2184 0.8528; neighbours 4 O at 1.46–1.48 Å
N ×4 at 0.2796 0.7313 0.7452; neighbours 4 H at 1.03 Å
N ×4 at 0.1971 0.7578 0.9908; neighbours 4 H at 1.02 Å
O ×4 at 0.3644 0.2003 0.5245; neighbours 1 S at 1.47 Å, 1 Li at 1.93 Å
O ×4 at 0.3016 0.1878 0.6602; neighbours 1 S at 1.48 Å, 1 Li at 1.91 Å
O ×4 at 0.4438 0.5326 0.6112; neighbours 1 S at 1.47 Å, 1 Li at 1.92 Å
O ×4 at 0.5535 0.1173 0.6198; neighbours 1 S at 1.48 Å, 1 Li at 1.94 Å
O ×4 at 0.0500 0.2197 0.7687; neighbours 1 S at 1.46 Å, 1 Li at 1.89 Å
O ×4 at 0.2256 0.1548 0.8719; neighbours 1 S at 1.47 Å, 1 Li at 1.90 Å
O ×4 at 0.0324 0.4683 0.8849; neighbours 1 S at 1.48 Å, 1 Li at 1.93 Å
O ×4 at 0.9715 0.0287 0.8880; neighbours 1 S at 1.48 Å, 1 Li at 1.91 Å
Volume 102.9 Å³ per formula unit, formation energy -1397 kJ/mol

Mg6SiC
Space group Amm2 (No. 38), 16 atoms in the conventional cell
Cell: a = 3.720 Å, b = 8.183 Å, c = 9.471 Å
Mg ×4 at 0.0000 0.7579 0.8542; neighbours 1 C at 2.29 Å, 8 Mg at 2.75–3.17 Å, 1 Si at 3.10 Å
Mg ×4 at 0.5000 0.6737 0.1152; neighbours 2 C at 2.59 Å, 9 Mg at 2.84–3.38 Å
Mg ×2 at 0.5000 0.5000 0.8158; neighbours 2 Si at 2.66 Å, 8 Mg at 2.84–3.28 Å
Mg ×2 at 0.5000 0.5000 0.3970; neighbours 2 C at 2.42 Å, 8 Mg at 2.75–3.38 Å, 2 Si at 2.78 Å
Si ×2 at 0.0000 0.5000 0.6147; neighbours 6 Mg at 2.66–3.10 Å
C ×2 at 0.0000 0.5000 0.2331; neighbours 8 Mg at 2.29–2.59 Å
Volume 144.1 Å³ per formula unit, formation energy 227 kJ/mol

CeSe2
Space group I4/mmm (No. 139), 24 atoms in the conventional cell
Cell: a = 12.122 Å, c = 5.701 Å
Ce ×8 at 0.8111 0.5000 0.5000; neighbours 6 Se at 2.68–2.97 Å
Se ×8 at 0.0000 0.6558 0.5000; neighbours 4 Ce at 2.88–2.97 Å
Se ×8 at 0.1721 0.1721 0.0000; neighbours 2 Ce at 2.68 Å
Volume 104.7 Å³ per formula unit, formation energy -426 kJ/mol


Relaxed crystal structures (±0.03 eV/atom)

### CuSbSe2
Space group Pnma (No. 62), 16 atoms in the conventional cell
Cell: a = 6.276 Å, b = 3.962 Å, c = 14.947 Å
Cu ×4 at 0.7449 0.7500 0.1706; neighbours 4 Se at 2.40–2.42 Å
Sb ×4 at 0.7772 0.7500 0.9404; neighbours 3 Se at 2.58–2.70 Å
Se ×4 at 0.3734 0.2500 0.6752; neighbours 2 Cu at 2.40–2.42 Å, 2 Sb at 2.70 Å
Se ×4 at 0.3747 0.7500 0.9066; neighbours 2 Cu at 2.41 Å, 1 Sb at 2.58 Å
Volume 92.9 Å³ per formula unit, formation energy -0.291 eV/atom

---

### Li3Mn3B4O12
Space group Pc (No. 7), 44 atoms in the conventional cell
Cell: a = 5.239 Å, b = 8.823 Å, c = 10.615 Å, β = 116.95 °
Li ×2 at 0.4312 0.7437 0.5678; neighbours 4 O at 1.87–2.33 Å
Li ×2 at 0.4472 0.4103 0.6363; neighbours 5 O at 1.96–2.17 Å
Li ×2 at 0.5511 0.9072 0.8707; neighbours 5 O at 1.95–2.28 Å
Mn ×2 at 0.9879 0.0661 0.1214; neighbours 5 O at 1.88–2.02 Å
Mn ×2 at 0.9638 0.7327 0.1373; neighbours 5 O at 1.90–2.04 Å
Mn ×2 at 0.9987 0.5283 0.3819; neighbours 6 O at 1.87–2.42 Å
B ×2 at 0.4510 0.0762 0.6233; neighbours 3 O at 1.35–1.40 Å
B ×2 at 0.9578 0.3955 0.1277; neighbours 3 O at 1.33–1.42 Å
B ×2 at 0.5630 0.5674 0.9014; neighbours 3 O at 1.35–1.40 Å
B ×2 at 0.0263 0.9160 0.3601; neighbours 3 O at 1.37–1.41 Å
O ×2 at 0.8574 0.0566 0.9250; neighbours 1 B at 1.37 Å, 1 Mn at 1.88 Å, 1 Li at 1.95 Å
O ×2 at 0.3339 0.4189 0.4262; neighbours 1 B at 1.35 Å, 1 Mn at 1.87 Å, 1 Li at 2.03 Å
O ×2 at 0.7750 0.6793 0.9433; neighbours 1 B at 1.40 Å, 2 Mn at 1.90–2.42 Å, 1 Li at 2.28 Å
O ×2 at 0.1433 0.0318 0.3168; neighbours 1 B at 1.37 Å, 1 Mn at 1.88 Å, 1 Li at 2.02 Å
O ×2 at 0.0820 0.7660 0.3345; neighbours 1 B at 1.41 Å, 2 Mn at 1.92–2.24 Å, 1 Li at 2.33 Å
O ×2 at 0.6145 0.4413 0.8415; neighbours 1 B at 1.37 Å, 1 Mn at 1.88 Å, 1 Li at 1.96 Å
O ×2 at 0.3759 0.9306 0.6425; neighbours 1 B at 1.38 Å, 2 Li at 1.91–2.18 Å, 1 Mn at 1.94 Å
O ×2 at 0.3080 0.2008 0.6301; neighbours 1 B at 1.35 Å, 1 Mn at 1.93 Å, 1 Li at 1.98 Å
O ×2 at 0.8258 0.2673 0.1281; neighbours 1 B at 1.33 Å, 1 Li at 1.87 Å, 1 Mn at 1.98 Å
O ×2 at 0.8788 0.5271 0.1795; neighbours 1 B at 1.42 Å, 2 Mn at 1.95–1.97 Å, 1 Li at 2.17 Å
O ×2 at 0.1613 0.5846 0.5799; neighbours 1 B at 1.38 Å, 1 Mn at 1.94 Å, 2 Li at 2.04 Å
O ×2 at 0.6868 0.9096 0.0954; neighbours 1 B at 1.40 Å, 2 Mn at 2.02–2.04 Å, 1 Li at 2.16 Å
Volume 218.7 Å³ per formula unit, formation energy -2.362 eV/atom